Relaxed crystal structures (calculated, from a machine-learned potential, ±0.05 eV per atom)

### Fe2H6C2P2O13
Space group P2_1 (No. 4), 50 atoms in the conventional cell
Cell: a = 4.949 Å, b = 18.618 Å, c = 6.169 Å, β = 103.49 °
Fe ×2 at 0.3145 0.6269 0.2541; neighbours 6 O at 2.00–2.47 Å
Fe ×2 at 0.5913 0.3407 0.2880; neighbours 5 O at 1.99–2.25 Å
P ×2 at 0.7123 0.7067 0.0638; neighbours 4 O at 1.50–1.66 Å
P ×2 at 0.3063 0.3064 0.5627; neighbours 3 O at 1.58–1.62 Å
H ×2 at 0.0065 0.7330 0.6118; neighbours 1 O at 0.99 Å
H ×2 at 0.8234 0.3069 0.9450; neighbours 1 O at 0.97 Å
H ×2 at 0.3823 0.3843 0.8222; neighbours 1 O at 0.97 Å
H ×2 at 0.3929 0.6243 0.7509; neighbours 1 O at 0.99 Å
H ×2 at 0.8865 0.6054 0.5862; neighbours 1 O at 0.99 Å
H ×2 at 0.9342 0.3818 0.0268; neighbours 1 O at 0.99 Å
C ×2 at 0.5896 0.4918 0.3672; neighbours 2 O at 1.25 Å, 1 C at 1.55 Å
C ×2 at 0.3023 0.4776 0.2098; neighbours 2 O at 1.24 Å, 1 C at 1.55 Å
O ×2 at 0.5985 0.7368 0.2788; neighbours 2 P at 1.62–1.66 Å, 1 Fe at 2.47 Å
O ×2 at 0.3772 0.2589 0.1242; neighbours 1 P at 1.50 Å, 1 Fe at 1.99 Å
O ×2 at 0.2367 0.8527 0.0072; neighbours 2 H at 0.97 Å, 1 Fe at 2.19 Å
O ×2 at 0.9907 0.1451 0.3436; neighbours 1 H at 0.99 Å, 1 O at 1.44 Å
O ×2 at 0.1400 0.5289 0.1540; neighbours 1 C at 1.24 Å, 1 Fe at 2.05 Å
O ×2 at 0.7459 0.4388 0.4200; neighbours 1 C at 1.25 Å, 1 Fe at 2.07 Å
O ×2 at 0.6381 0.5557 0.4292; neighbours 1 C at 1.26 Å, 1 Fe at 2.16 Å
O ×2 at 0.2574 0.4133 0.1500; neighbours 1 C at 1.26 Å, 1 Fe at 2.15 Å
O ×2 at 0.0227 0.7014 0.1440; neighbours 1 P at 1.50 Å, 1 Fe at 2.00 Å
O ×2 at 0.9946 0.2840 0.4349; neighbours 1 H at 0.99 Å, 1 P at 1.61 Å, 1 Fe at 2.25 Å
O ×2 at 0.5524 0.6366 0.0218; neighbours 1 P at 1.52 Å, 1 Fe at 2.06 Å
O ×2 at 0.2193 0.3648 0.7194; neighbours 1 H at 0.97 Å, 1 P at 1.58 Å
O ×2 at 0.2657 0.6251 0.6002; neighbours 1 H at 0.99 Å, 1 O at 1.44 Å, 1 Fe at 2.20 Å
Volume 276.4 Å³ per formula unit, formation energy -34.44 eV per formula unit

### FeH5CPO8
Space group P-1 (No. 2), 64 atoms in the conventional cell
Cell: a = 8.225 Å, b = 8.424 Å, c = 10.039 Å, α = 85.72 °, β = 89.70 °, γ = 85.38 °
Fe ×2 at 0.8450 0.4319 0.8580; neighbours 4 O at 1.93–2.09 Å
Fe ×2 at 0.3404 0.6484 0.6482; neighbours 1 H at 1.53 Å, 4 O at 1.89–2.04 Å
P ×2 at 0.7755 0.5928 0.1293; neighbours 4 O at 1.50–1.63 Å
P ×2 at 0.7177 0.6035 0.5828; neighbours 4 O at 1.50–1.62 Å
H ×2 at 0.3845 0.0416 0.6675; neighbours 1 O at 0.97 Å
H ×2 at 0.0162 0.6733 0.6819; neighbours 1 O at 0.99 Å
H ×2 at 0.7816 0.8984 0.9317; neighbours 1 O at 0.97 Å
H ×2 at 0.9253 0.2318 0.4409; neighbours 1 O at 0.98 Å
H ×2 at 0.0971 0.8950 0.7872; neighbours 1 O at 0.97 Å
H ×2 at 0.5312 0.2968 0.9833; neighbours 1 O at 0.98 Å
H ×2 at 0.6472 0.2615 0.2258; neighbours 1 Fe at 1.53 Å
H ×2 at 0.7267 0.1527 0.8436; neighbours 1 O at 0.99 Å
H ×2 at 0.0674 0.3123 0.6619; neighbours 1 O at 0.99 Å
H ×2 at 0.5994 0.2745 0.7647; neighbours 1 O at 0.97 Å
C ×2 at 0.0094 0.0142 0.0640; neighbours 1 C at 1.34 Å, 2 O at 1.36–1.38 Å
C ×2 at 0.5558 0.0439 0.5434; neighbours 2 O at 1.20–1.32 Å, 1 C at 1.54 Å
O ×2 at 0.5615 0.6813 0.9575; neighbours 1 H at 0.98 Å, 1 O at 1.46 Å
O ×2 at 0.1601 0.0226 0.1210; neighbours 1 H at 0.97 Å, 1 C at 1.38 Å
O ×2 at 0.2982 0.5528 0.4758; neighbours 1 P at 1.50 Å, 1 Fe at 2.01 Å
O ×2 at 0.3078 0.2590 0.9681; neighbours 1 O at 1.46 Å, 1 P at 1.63 Å
O ×2 at 0.0731 0.3359 0.8237; neighbours 1 P at 1.52 Å, 1 Fe at 2.02 Å
O ×2 at 0.4412 0.3048 0.3836; neighbours 1 P at 1.51 Å, 1 Fe at 1.89 Å
O ×2 at 0.8365 0.5847 0.7007; neighbours 1 P at 1.53 Å, 1 Fe at 1.96 Å
O ×2 at 0.7844 0.7379 0.4769; neighbours 1 O at 1.45 Å, 1 P at 1.62 Å
O ×2 at 0.3444 0.4421 0.7608; neighbours 1 P at 1.50 Å, 1 Fe at 2.00 Å
O ×2 at 0.8818 0.0272 0.1495; neighbours 1 H at 0.97 Å, 1 C at 1.36 Å
O ×2 at 0.1815 0.5482 0.9530; neighbours 1 P at 1.51 Å, 1 Fe at 1.93 Å
O ×2 at 0.1039 0.7415 0.6528; neighbours 2 H at 0.98 Å, 1 Fe at 2.04 Å
O ×2 at 0.3239 0.7366 0.1618; neighbours 2 H at 0.97–0.99 Å, 1 Fe at 2.09 Å
O ×2 at 0.6873 0.0810 0.5045; neighbours 1 C at 1.20 Å
O ×2 at 0.4953 0.0744 0.6612; neighbours 1 H at 0.97 Å, 1 C at 1.32 Å
O ×2 at 0.0521 0.3150 0.5642; neighbours 1 H at 0.99 Å, 1 O at 1.45 Å
Volume 172.9 Å³ per formula unit, formation energy -19.25 eV per formula unit

### FeH5CPO8
Space group Pc (No. 7), 64 atoms in the conventional cell
Cell: a = 8.845 Å, b = 7.928 Å, c = 11.164 Å, β = 100.09 °
Fe ×2 at 0.4889 0.5240 0.0923; neighbours 6 O at 1.96–2.29 Å
Fe ×2 at 0.5115 0.0240 0.4085; neighbours 6 O at 1.96–2.29 Å
P ×2 at 0.4332 0.6009 0.8224; neighbours 5 O at 1.52–1.85 Å
P ×2 at 0.5672 0.8991 0.1784; neighbours 5 O at 1.52–1.85 Å
H ×2 at 0.8285 0.0748 0.3401; neighbours 1 O at 1.00 Å
H ×2 at 0.3996 0.7410 0.2703; neighbours 1 O at 0.98 Å
H ×2 at 0.1719 0.5744 0.1606; neighbours 1 O at 1.00 Å
H ×2 at 0.7852 0.8485 0.5206; neighbours 1 O at 0.97 Å
H ×2 at 0.3282 0.9535 0.0936; neighbours 1 O at 0.98 Å
H ×2 at 0.9868 0.2974 0.0010
H ×2 at 0.6007 0.7591 0.7305; neighbours 1 O at 0.98 Å
H ×2 at 0.6722 0.4535 0.4072; neighbours 1 O at 0.98 Å
H ×2 at 0.0079 0.2084 0.9885
H ×2 at 0.2151 0.6517 0.4798; neighbours 1 O at 0.97 Å
C ×2 at 0.9324 0.7589 0.9474; neighbours 2 O at 1.21–1.31 Å, 1 C at 1.54 Å
C ×2 at 0.0680 0.7408 0.0534; neighbours 2 O at 1.21–1.31 Å, 1 C at 1.54 Å
O ×2 at 0.3175 0.3635 0.9620; neighbours 1 H at 0.97 Å, 1 O at 1.49 Å, 1 Fe at 2.29 Å
O ×2 at 0.9236 0.9115 0.9019; neighbours 1 H at 1.00 Å, 1 C at 1.31 Å
O ×2 at 0.4306 0.0184 0.5782; neighbours 1 H at 0.98 Å, 1 P at 1.63 Å, 1 Fe at 2.14 Å
O ×2 at 0.6877 0.9524 0.0643; neighbours 1 O at 1.49 Å, 1 P at 1.85 Å, 1 Fe at 2.13 Å
O ×2 at 0.6134 0.7194 0.1556; neighbours 1 P at 1.52 Å, 1 Fe at 1.96 Å
O ×2 at 0.3478 0.5251 0.2297; neighbours 1 P at 1.54 Å, 1 Fe at 2.14 Å
O ×2 at 0.3127 0.4525 0.4365; neighbours 1 O at 1.49 Å, 1 P at 1.85 Å, 1 Fe at 2.13 Å
O ×2 at 0.6526 0.0251 0.2711; neighbours 1 P at 1.54 Å, 1 Fe at 2.14 Å
O ×2 at 0.8488 0.6416 0.9133; neighbours 1 C at 1.21 Å
O ×2 at 0.4424 0.8546 0.2742; neighbours 1 H at 0.98 Å, 1 P at 1.70 Å, 1 Fe at 2.03 Å
O ×2 at 0.5580 0.3546 0.2267; neighbours 1 H at 0.98 Å, 1 P at 1.70 Å, 1 Fe at 2.03 Å
O ×2 at 0.6829 0.1365 0.0388; neighbours 1 H at 0.97 Å, 1 O at 1.49 Å, 1 Fe at 2.29 Å
O ×2 at 0.0767 0.5883 0.0989; neighbours 1 H at 1.00 Å, 1 C at 1.31 Å
O ×2 at 0.1517 0.1419 0.5875; neighbours 1 C at 1.21 Å
O ×2 at 0.5698 0.4816 0.4226; neighbours 1 H at 0.98 Å, 1 P at 1.63 Å, 1 Fe at 2.14 Å
O ×2 at 0.3870 0.2194 0.3452; neighbours 1 P at 1.52 Å, 1 Fe at 1.96 Å
Volume 192.7 Å³ per formula unit, formation energy -19.07 eV per formula unit

### FeH5CPO8
Space group P2_1/c (No. 14), 64 atoms in the conventional cell
Cell: a = 6.871 Å, b = 9.849 Å, c = 9.549 Å, β = 94.18 °
Fe ×4 at 0.8963 0.7833 0.5479; neighbours 4 O at 1.96–2.03 Å
P ×4 at 0.0904 0.9248 0.2767; neighbours 4 O at 1.52–1.58 Å
H ×4 at 0.2406 0.3518 0.6760; neighbours 1 O at 0.97 Å
H ×4 at 0.4272 0.1566 0.0868; neighbours 1 O at 0.97 Å
H ×4 at 0.7612 0.0279 0.0995; neighbours 1 O at 0.98 Å
H ×4 at 0.7634 0.3146 0.5890; neighbours 1 O at 0.98 Å
H ×4 at 0.6950 0.3995 0.3795; neighbours 1 O at 0.99 Å
C ×4 at 0.5918 0.0746 0.3826; neighbours 2 O at 1.16 Å
O ×4 at 0.7093 0.6824 0.4098; neighbours 2 H at 0.97 Å, 1 Fe at 2.03 Å
O ×4 at 0.5032 0.1746 0.3707; neighbours 1 C at 1.16 Å
O ×4 at 0.9136 0.3387 0.0914; neighbours 1 P at 1.52 Å, 1 Fe at 2.01 Å
O ×4 at 0.7010 0.1029 0.7768; neighbours 1 H at 0.99 Å, 1 P at 1.58 Å
O ×4 at 0.9199 0.9229 0.6938; neighbours 1 P at 1.53 Å, 1 Fe at 1.96 Å
O ×4 at 0.6845 0.1055 0.0633; neighbours 2 H at 0.98 Å
O ×4 at 0.6782 0.9738 0.3958; neighbours 1 C at 1.16 Å
O ×4 at 0.0644 0.1134 0.8385; neighbours 1 P at 1.52 Å, 1 Fe at 2.00 Å
Volume 161.1 Å³ per formula unit, formation energy -24.66 eV per formula unit

### Fe2H2CPO7
Space group P2_1/c (No. 14), 52 atoms in the conventional cell
Cell: a = 7.927 Å, b = 4.789 Å, c = 15.574 Å, β = 115.96 °
Fe ×4 at 0.0736 0.4652 0.3613; neighbours 6 O at 2.00–2.51 Å
Fe ×4 at 0.3933 0.9727 0.3046; neighbours 6 O at 2.01–2.29 Å
P ×4 at 0.1902 0.5247 0.1911; neighbours 4 O at 1.52–1.57 Å
H ×4 at 0.1343 0.7611 0.5190; neighbours 1 O at 0.98 Å
H ×4 at 0.2885 0.5311 0.5368; neighbours 1 O at 0.98 Å
C ×4 at 0.5670 0.8765 0.5078; neighbours 2 O at 1.24–1.26 Å, 1 C at 1.54 Å
O ×4 at 0.9579 0.1427 0.4025; neighbours 1 P at 1.52 Å, 1 Fe at 2.04 Å
O ×4 at 0.8166 0.7062 0.3051; neighbours 1 P at 1.53 Å, 2 Fe at 2.11–2.16 Å
O ×4 at 0.2070 0.6663 0.4903; neighbours 2 H at 0.98 Å, 1 Fe at 2.06 Å
O ×4 at 0.1519 0.6651 0.2716; neighbours 1 P at 1.57 Å, 3 Fe at 2.00–2.51 Å
O ×4 at 0.3340 0.1960 0.4066; neighbours 1 C at 1.26 Å, 2 Fe at 2.13–2.27 Å
O ×4 at 0.3877 0.6313 0.2120; neighbours 1 P at 1.54 Å, 2 Fe at 2.01–2.17 Å
O ×4 at 0.5655 0.7665 0.4350; neighbours 1 C at 1.24 Å, 1 Fe at 2.13 Å
Volume 132.9 Å³ per formula unit, formation energy -22.28 eV per formula unit

### FeH5CPO8
Space group P2_1 (No. 4), 64 atoms in the conventional cell
Cell: a = 8.036 Å, b = 7.951 Å, c = 11.150 Å, β = 97.19 °
Fe ×2 at 0.0155 0.7728 0.6597; neighbours 6 O at 1.96–2.28 Å
Fe ×2 at 0.0156 0.7309 0.1593; neighbours 6 O at 1.95–2.26 Å
P ×2 at 0.0750 0.8594 0.9280; neighbours 5 O at 1.52–1.84 Å
P ×2 at 0.9249 0.1438 0.5718; neighbours 5 O at 1.52–1.84 Å
H ×2 at 0.6287 0.3155 0.4201; neighbours 1 O at 1.00 Å
H ×2 at 0.1131 0.9901 0.4745; neighbours 1 O at 0.97 Å
H ×2 at 0.6787 0.1245 0.2462; neighbours 1 O at 0.97 Å
H ×2 at 0.1854 0.2062 0.6460; neighbours 1 O at 0.98 Å
H ×2 at 0.6790 0.3837 0.7395; neighbours 1 O at 0.97 Å
H ×2 at 0.4281 0.4255 0.6119
H ×2 at 0.8852 0.0123 0.0245; neighbours 1 O at 0.98 Å
H ×2 at 0.5253 0.0079 0.3937
H ×2 at 0.8147 0.7954 0.8540; neighbours 1 O at 0.98 Å
H ×2 at 0.6263 0.1919 0.9186; neighbours 1 O at 0.99 Å
C ×2 at 0.5504 0.0178 0.8113; neighbours 2 O at 1.21–1.31 Å, 1 C at 1.53 Å
C ×2 at 0.4498 0.9887 0.6868; neighbours 2 O at 1.21–1.31 Å, 1 C at 1.53 Å
O ×2 at 0.2126 0.6280 0.7831; neighbours 1 H at 0.97 Å, 1 O at 1.49 Å, 1 Fe at 2.28 Å
O ×2 at 0.5400 0.1739 0.8480; neighbours 1 H at 0.99 Å, 1 C at 1.31 Å
O ×2 at 0.0727 0.2733 0.1665; neighbours 1 H at 0.98 Å, 1 P at 1.64 Å, 1 Fe at 2.15 Å
O ×2 at 0.7939 0.1925 0.6914; neighbours 1 O at 1.49 Å, 1 P at 1.84 Å, 1 Fe at 2.14 Å
O ×2 at 0.8774 0.9637 0.5969; neighbours 1 P at 1.52 Å, 1 Fe at 1.96 Å
O ×2 at 0.8781 0.5398 0.0975; neighbours 1 P at 1.52 Å, 1 Fe at 1.95 Å
O ×2 at 0.1710 0.7681 0.5169; neighbours 1 P at 1.54 Å, 1 Fe at 2.14 Å
O ×2 at 0.7935 0.3120 0.1920; neighbours 1 O at 1.49 Å, 1 P at 1.84 Å, 1 Fe at 2.13 Å
O ×2 at 0.6280 0.9064 0.8666; neighbours 1 C at 1.21 Å
O ×2 at 0.0730 0.2290 0.6664; neighbours 1 H at 0.98 Å, 1 P at 1.64 Å, 1 Fe at 2.15 Å
O ×2 at 0.0602 0.1005 0.4700; neighbours 1 H at 0.97 Å, 1 P at 1.70 Å, 1 Fe at 2.03 Å
O ×2 at 0.0607 0.4024 0.9705; neighbours 1 H at 0.98 Å, 1 P at 1.70 Å, 1 Fe at 2.03 Å
O ×2 at 0.6270 0.6010 0.3690; neighbours 1 C at 1.21 Å
O ×2 at 0.7913 0.3758 0.7167; neighbours 1 H at 0.97 Å, 1 O at 1.49 Å, 1 Fe at 2.26 Å
O ×2 at 0.4589 0.8325 0.6502; neighbours 1 H at 1.00 Å, 1 C at 1.31 Å
O ×2 at 0.8286 0.2358 0.9833; neighbours 1 P at 1.53 Å, 1 Fe at 2.14 Å
Volume 176.7 Å³ per formula unit, formation energy -19.08 eV per formula unit